Crystal structure (calculated, machine-learned potential, ±0.05 eV/atom)

YPdPb
Space group P-62m (No. 189), 9 atoms in the conventional cell
Cell: a = 7.883 Å, c = 3.751 Å
Y ×3 at 0.2791 0.2791 0.0000; neighbours 4 Pd at 2.87–2.89 Å, 6 Pb at 3.19–3.34 Å, 4 Y at 3.75–3.81 Å
Pd ×1 at 0.0000 0.0000 0.5000; neighbours 6 Y at 2.89 Å, 3 Pb at 3.10 Å
Pd ×2 at 0.6667 0.3333 0.0000; neighbours 3 Y at 2.87 Å, 6 Pb at 3.07 Å
Pb ×3 at 0.3934 0.0000 0.5000; neighbours 5 Pd at 3.07–3.10 Å, 6 Y at 3.19–3.34 Å
Volume 67.3 Å³ per formula unit, formation energy -0.672 eV/atom